In3SbTe2 polymorphs (calculated, ±4 kJ/mol)

A) P4/nmm, 221.9 Å³ per formula unit, energy above the lowest 42.3 kJ/mol
   In: 4 Sb at 3.01 Å, 2 Te at 3.17–3.31 Å
   In: 1 Sb at 2.93 Å, 4 Te at 3.04 Å
   In: 1 Sb at 2.99 Å, 5 Te at 3.00–3.08 Å
   Sb: 6 In at 2.93–3.01 Å
   Te: 5 In at 3.04–3.17 Å
   Te: 6 In at 3.00–3.31 Å
B) Immm, 169.9 Å³ per formula unit, energy above the lowest 0.0 kJ/mol
   In: 2 Sb at 3.04 Å, 4 Te at 3.11 Å
   In: 2 Sb at 2.98 Å, 4 Te at 3.05–3.07 Å
   Sb: 6 In at 2.98–3.04 Å
   Te: 6 In at 3.05–3.11 Å
C) P-3m1, 169.9 Å³ per formula unit, energy above the lowest 6.2 kJ/mol
   In: 6 Te at 3.05 Å
   In: 3 Sb at 2.98 Å, 3 Te at 3.11 Å
   Sb: 6 In at 2.98 Å
   Te: 6 In at 3.05–3.11 Å

In3Sn polymorphs (±7 meV/atom)

1) C2/m, 102.9 Å³ per formula unit, energy above the lowest 0 meV/atom
   In: 9 In at 3.27–3.40 Å, 3 Sn at 3.27–3.45 Å
   In: 12 In at 3.27–3.40 Å
   Sn: 6 Sn at 3.27–3.40 Å, 6 In at 3.27–3.45 Å
2) Pm-3m, 102.9 Å³ per formula unit, energy above the lowest 1 meV/atom
   In: 4 Sn at 3.31 Å, 8 In at 3.31 Å
   Sn: 12 In at 3.31 Å

In3SnI5 polymorphs

1) C2/c, 329.7 Å³ per formula unit, relative energy 0 meV/atom
   In: 8 I at 3.32–3.85 Å
   Sn: 6 I at 3.04–3.34 Å
   I: 1 to 2 Sn at 3.04–3.34 Å, 4 to 5 In at 3.32–3.85 Å
2) P2_1/c, 329.8 Å³ per formula unit, relative energy 0 meV/atom
   In: 8 I at 3.33–3.86 Å
   Sn: 6 I at 3.03–3.36 Å
   I: 1 to 2 Sn at 3.03–3.36 Å, 4 to 5 In at 3.33–3.86 Å

In3Ti2Br9 polymorphs (±9 kJ/mol)

A) Cc, 414.5 Å³ per formula unit, relative energy 0.0 kJ/mol; a = 7.320 Å, b = 12.683 Å, c = 17.858 Å, β = 90.5 °
   Ti: 6 Br at 2.51–2.60 Å
   In: 3 to 5 Br at 3.15–3.45 Å
   Br: 1 to 2 Ti at 2.51–2.60 Å, 0 to 2 In at 3.15–3.45 Å
B) P6_3mc, 413.6 Å³ per formula unit, relative energy 0.1 kJ/mol; a = 7.314 Å, c = 17.853 Å
   Ti: 6 Br at 2.52–2.59 Å
   In: 3 Br at 3.17–3.32 Å
   Br: 1 to 2 Ti at 2.52–2.59 Å, 0 to 2 In at 3.17–3.32 Å

In4Br7 polymorphs (±7 meV/atom)

a) C2/c, 371.6 Å³ per formula unit, energy above the lowest 0 meV/atom; a = 13.060 Å, b = 7.462 Å, c = 30.819 Å, β = 98.2 °
   In: 4 to 8 Br at 2.48–3.59 Å
   Br: 3 to 4 In at 2.48–3.59 Å

b) R-3m, 372.9 Å³ per formula unit, energy above the lowest 7 meV/atom; a = 7.494 Å, c = 46.003 Å
   In: 3 to 6 Br at 2.48–3.46 Å
   Br: 2 to 3 In at 2.48–3.46 Å

In4Sn3O12 polymorphs (±12 kJ/mol)

a) P1, 226.1 Å³ per formula unit, energy above the lowest 1.1 kJ/mol; a = 6.170 Å, b = 6.231 Å, c = 12.326 Å, α = 99.7 °, β = 99.3 °, γ = 99.4 °
   In: 7 O at 2.07–2.74 Å
   Sn: 6 to 7 O at 2.01–2.85 Å
   O: 1 to 3 Sn at 2.01–2.85 Å, 1 to 3 In at 2.07–2.74 Å
b) P-1, 226.4 Å³ per formula unit, energy above the lowest 0.0 kJ/mol; a = 6.128 Å, b = 6.231 Å, c = 12.425 Å, α = 99.4 °, β = 99.6 °, γ = 99.2 °
   In: 7 O at 2.07–2.73 Å
   Sn: 6 to 7 O at 2.01–2.82 Å
   O: 1 to 3 Sn at 2.01–2.82 Å, 1 to 3 In at 2.07–2.73 Å
c) P1, 225.9 Å³ per formula unit, energy above the lowest 3.4 kJ/mol; a = 6.134 Å, b = 6.200 Å, c = 6.227 Å, α = 99.5 °, β = 99.4 °, γ = 99.5 °
   In: 7 O at 2.08–2.79 Å
   Sn: 6 to 7 O at 2.01–2.68 Å
   O: 1 to 3 Sn at 2.01–2.68 Å, 1 to 3 In at 2.08–2.79 Å